Relaxed crystal structures (computed, ±0.05 eV/atom)

K3ErH9C6O14
Space group Cc (No. 9), 132 atoms in the conventional cell
Cell: a = 10.874 Å, b = 9.272 Å, c = 15.985 Å, β = 95.75 °
K ×4 at 0.1094 0.2708 0.2520
K ×4 at 0.8762 0.4272 0.6186
K ×4 at 0.9662 0.9142 0.3288
Er ×4 at 0.2493 0.2642 0.4997
H ×4 at 0.8949 0.2342 0.4412
H ×4 at 0.0993 0.5822 0.4714
H ×4 at 0.0611 0.1969 0.6644
H ×4 at 0.3900 0.5699 0.5679
H ×4 at 0.1029 0.8202 0.5660
H ×4 at 0.8467 0.4786 0.3403
H ×4 at 0.1471 0.4406 0.6793
H ×4 at 0.1144 0.3954 0.7684
H ×4 at 0.2880 0.6948 0.3129
C ×4 at 0.9955 0.2439 0.4558
C ×4 at 0.1555 0.5770 0.4180
C ×4 at 0.6246 0.6059 0.6596
C ×4 at 0.3193 0.5567 0.6121
C ×4 at 0.0039 0.7980 0.5508
C ×4 at 0.8253 0.5630 0.3850
O ×4 at 0.0363 0.3224 0.5163
O ×4 at 0.0662 0.1766 0.4116
O ×4 at 0.2141 0.4615 0.4090
O ×4 at 0.1556 0.6847 0.3704
O ×4 at 0.6939 0.6121 0.6005
O ×4 at 0.6235 0.5057 0.7111
O ×4 at 0.2550 0.4424 0.6028
O ×4 at 0.3087 0.6521 0.6655
O ×4 at 0.9480 0.8647 0.4897
O ×4 at 0.9507 0.7098 0.5944
O ×4 at 0.8125 0.6911 0.3595
O ×4 at 0.8133 0.5283 0.4597
O ×4 at 0.0822 0.4447 0.7175
O ×4 at 0.8652 0.1973 0.2846
Volume 400.9 Å³ per formula unit, formation energy -1.397 eV/atom

ErH5CPO7
Space group P-1 (No. 2), 30 atoms in the conventional cell
Cell: a = 6.406 Å, b = 6.812 Å, c = 7.484 Å, α = 110.57 °, β = 94.60 °, γ = 91.02 °
Er ×2 at 0.1251 0.2216 0.9334
P ×2 at 0.6685 0.2525 0.0210
H ×2 at 0.4517 0.8465 0.5651
H ×2 at 0.7238 0.6786 0.6459
H ×2 at 0.5415 0.7621 0.3691
H ×2 at 0.6101 0.2883 0.2039
H ×2 at 0.1654 0.5150 0.3196
C ×2 at 0.0641 0.9072 0.5012
O ×2 at 0.1649 0.9231 0.6555
O ×2 at 0.7990 0.6308 0.7408
O ×2 at 0.8011 0.0573 0.9628
O ×2 at 0.5744 0.7854 0.5040
O ×2 at 0.4698 0.2299 0.8904
O ×2 at 0.9429 0.2451 0.6542
O ×2 at 0.8211 0.4316 0.0308
Volume 152.2 Å³ per formula unit, formation energy -1.882 eV/atom

Er3InC
Space group R3m (No. 160), 15 atoms in the conventional cell
Cell: a = 8.653 Å, c = 9.071 Å
Er ×9 at 0.6027 0.8014 0.4012
In ×3 at 0.0000 0.0000 0.4778
C ×3 at 0.0000 0.0000 0.8216
Volume 195.9 Å³ per formula unit, formation energy 0.546 eV/atom

KErC2O6
Space group C2/c (No. 15), 40 atoms in the conventional cell
Cell: a = 8.350 Å, b = 9.465 Å, c = 6.851 Å, β = 110.62 °
K ×4 at 0.0000 0.6235 0.7500
Er ×4 at 0.0000 0.0958 0.7500
C ×8 at 0.2681 0.3774 0.7434
O ×8 at 0.1710 0.2718 0.7204
O ×8 at 0.2316 0.4821 0.6172
O ×8 at 0.9161 0.8831 0.8943
Volume 126.7 Å³ per formula unit, formation energy -2.404 eV/atom